# Isostructural G3Sc2Al3O12, G = Sm, Eu, Gd, Dy, Ho, Er, Tm and Lu, Ia-3d (No. 230) (calculated, ±0.03 eV/atom)

compound      a (Å)   volume per formula unit (Å³)  G–O distance (Å)  energy of formation (eV/atom)
Sm3Sc2Al3O12  12.441  240.7                         2.38              -3.789
Eu3Sc2Al3O12  12.413  239.1                         2.38              -3.660
Gd3Sc2Al3O12  12.383  237.3                         2.37              -3.798
Dy3Sc2Al3O12  12.315  233.5                         2.35              -3.819
Ho3Sc2Al3O12  12.284  231.7                         2.34              -3.829
Er3Sc2Al3O12  12.258  230.2                         2.34              -3.835
Tm3Sc2Al3O12  12.231  228.7                         2.33              -3.830
Lu3Sc2Al3O12  12.183  226.0                         2.32              -3.823


# Isostructural X3Se4, X = Nd, Sm, Gd and Dy, I-43d (No. 220) (±3 kJ/mol per atom)

compound  a (Å)  X–Se distance (Å)  energy of formation (kJ/mol)
Nd3Se4    8.795  2.97               -1504
Sm3Se4    8.783  2.95               -1522
Gd3Se4    8.655  2.90               -1444
Dy3Se4    8.634  2.88               -1453